Crystal structures (computed, machine-learned potential, ±0.05 eV per atom)

### RbCe3
Space group I4/mmm (No. 139), 8 atoms in the conventional cell
Cell: a = 5.384 Å, c = 10.901 Å
Rb ×2 at 0.0000 0.0000 0.0000; neighbours 12 Ce at 3.81–3.83 Å, 4 Rb at 5.38 Å
Ce ×4 at 0.0000 0.5000 0.2500; neighbours 8 Ce at 3.81–3.83 Å, 4 Rb at 3.83 Å
Ce ×2 at 0.5000 0.5000 0.0000; neighbours 4 Rb at 3.81 Å, 8 Ce at 3.83 Å
Volume 158.0 Å³ per formula unit, formation energy 2.36 eV per formula unit
Same arrangement of atoms: Tb3Pr, LaY3, NaCu3

### Na3VSiCO7
Space group P2_1/m (No. 11), 26 atoms in the conventional cell
Cell: a = 5.183 Å, b = 6.545 Å, c = 8.790 Å, β = 92.41 °
Na ×2 at 0.7243 0.2500 0.0857; neighbours 6 O at 2.29–2.80 Å
Na ×4 at 0.2424 0.0140 0.2763; neighbours 7 O at 2.25–2.82 Å
V ×2 at 0.7227 0.7500 0.3428; neighbours 6 O at 1.92–2.21 Å
Si ×2 at 0.7809 0.2500 0.4194; neighbours 4 O at 1.60–1.65 Å
C ×2 at 0.7924 0.7500 0.0587; neighbours 3 O at 1.27–1.29 Å
O ×2 at 0.1835 0.2500 0.0842; neighbours 1 C at 1.27 Å, 4 Na at 2.30–2.80 Å
O ×2 at 0.5672 0.7500 0.1169; neighbours 1 C at 1.29 Å, 1 V at 2.11 Å, 3 Na at 2.29–2.82 Å
O ×2 at 0.9898 0.7500 0.1534; neighbours 1 C at 1.29 Å, 1 V at 2.21 Å, 3 Na at 2.40–2.62 Å
O ×2 at 0.0936 0.2500 0.4628; neighbours 1 Si at 1.65 Å, 1 V at 1.92 Å, 2 Na at 2.40 Å
O ×2 at 0.3718 0.7500 0.4255; neighbours 1 Si at 1.60 Å, 1 V at 1.99 Å, 2 Na at 2.25 Å
O ×4 at 0.7174 0.0516 0.3121; neighbours 1 Si at 1.63 Å, 1 V at 1.99 Å, 3 Na at 2.38–2.76 Å
Volume 148.9 Å³ per formula unit, formation energy -31.01 eV per formula unit

### DyNi5Si3
Space group Pnma (No. 62), 36 atoms in the conventional cell
Cell: a = 18.601 Å, b = 3.774 Å, c = 6.603 Å
Dy ×4 at 0.8564 0.7500 0.8767; neighbours 8 Si at 2.90–3.74 Å, 12 Ni at 2.96–3.46 Å, 2 Dy at 3.77 Å
Si ×4 at 0.5857 0.7500 0.0834; neighbours 7 Ni at 2.25–2.46 Å, 2 Dy at 2.91 Å
Si ×4 at 0.5748 0.7500 0.6543; neighbours 7 Ni at 2.25–2.44 Å, 2 Dy at 2.93 Å
Si ×4 at 0.7621 0.7500 0.3772; neighbours 7 Ni at 2.29–2.38 Å, 4 Dy at 2.90–3.74 Å
Ni ×4 at 0.7064 0.7500 0.0678; neighbours 4 Si at 2.25–2.34 Å, 5 Ni at 2.53–2.89 Å, 3 Dy at 3.01–3.06 Å
Ni ×4 at 0.9855 0.7500 0.6156; neighbours 4 Si at 2.25–2.32 Å, 7 Ni at 2.49–3.07 Å, 1 Dy at 2.96 Å
Ni ×4 at 0.6997 0.7500 0.6848; neighbours 4 Si at 2.33–2.38 Å, 5 Ni at 2.53–2.71 Å, 3 Dy at 2.96–3.18 Å
Ni ×4 at 0.8849 0.7500 0.3587; neighbours 5 Si at 2.29–2.46 Å, 8 Ni at 2.52–3.07 Å, 2 Dy at 3.23–3.46 Å
Ni ×4 at 0.5045 0.7500 0.3660; neighbours 4 Si at 2.31–2.40 Å, 5 Ni at 2.52–2.67 Å, 3 Dy at 3.20–3.24 Å
Volume 115.9 Å³ per formula unit, formation energy -6.39 eV per formula unit


Polymorphs of RbMg14Ce (±10 kJ/mol)

A) P-6m2, 416.9 Å³ per formula unit, energy above the lowest 0.0 kJ/mol; a = 6.763 Å, c = 10.524 Å
   Rb: 12 Mg at 3.38–3.40 Å, 2 Ce at 5.26 Å
   Ce: 12 Mg at 3.27–3.38 Å, 2 Rb at 5.26 Å
   Mg: 8 to 12 Mg at 3.16–3.49 Å, 0 to 2 Ce at 3.27–3.38 Å, 0 to 2 Rb at 3.38–3.40 Å
B) Amm2, 409.7 Å³ per formula unit, energy above the lowest 23.2 kJ/mol; a = 10.669 Å, b = 6.858 Å, c = 11.199 Å
   Rb: 12 Mg at 3.28–4.26 Å, 2 Ce at 3.43 Å
   Ce: 12 Mg at 3.24–3.98 Å, 2 Rb at 3.43 Å
   Mg: 5 to 12 Mg at 3.07–3.45 Å, 0 to 2 Ce at 3.24–3.98 Å, 0 to 2 Rb at 3.28–4.26 Å


Rb2CeR5 (Pnma), R = Cl, Br and I (±3 kJ/mol per atom)

compound,a (Å),b (Å),c (Å),volume per formula unit (Å³),R–Ce distance (Å),energy of formation (kJ/mol)
Rb2CeCl5,12.950,8.909,8.096,233.5,2.77,-1972
Rb2CeBr5,13.488,9.325,8.492,267.1,2.92,-1681
Rb2CeI5,14.365,9.983,9.114,326.8,3.16,-1349


Polymorphs of RbMg6CeO8 (±10 kJ/mol)

A) Pm, 200.1 Å³ per formula unit, relative energy 0.0 kJ/mol
   Rb: 9 O at 2.74–3.65 Å
   Ce: 7 O at 2.08–2.97 Å
   Mg: 5 O at 1.97–2.46 Å
   O: 1 to 5 Mg at 1.97–2.46 Å, 0 to 4 Ce at 2.08–2.97 Å, 0 to 4 Rb at 2.74–3.65 Å

B) Pm, 230.1 Å³ per formula unit, relative energy 208.3 kJ/mol
   Rb: 5 O at 2.69–2.85 Å
   Ce: 5 O at 2.20–2.50 Å
   Mg: 4 to 5 O at 1.92–2.20 Å
   O: 2 to 5 Mg at 1.92–2.20 Å, 0 to 2 Ce at 2.20–2.50 Å, 0 to 2 Rb at 2.69–2.85 Å


Lowest-energy products of mixtures of solids, 0 K

CeS2 + 2 Na → CeS + Na2S   -218 ± 16 kJ/mol
PdF4 + 2 LiF → Li2PdF6   -106 ± 6 kJ/mol


Ce2S3 + CuS ⟶ CeS2 + CuCeS2
Formation energies (eV): Ce2S3 -12.32; CuS -0.56; CeS2 -6.35; CuCeS2 -6.80.
ΔE = 1×(-6.35) + 1×(-6.80) − 1×(-12.32) − 1×(-0.56) = -0.27 ± 0.16 eV

La2Te3 + Ga: no products of lower energy found

USe3 + Li2Se: no products of lower energy found

TmN + GdN: no products of lower energy found

2 MoF6 + SnF2 ⟶ 2 MoF5 + SnF4
Formation energies (eV): MoF6 -16.839; SnF2 -7.072; MoF5 -14.602; SnF4 -12.912.
ΔE = 2×(-14.602) + 1×(-12.912) − 2×(-16.839) − 1×(-7.072) ≈ -1.37 ± 0.12 eV

La2Se3 + Pm ⟶ 2 LaSe + PmSe
Formation energies (eV): La2Se3 -11.515; Pm 0.000; LaSe -4.423; PmSe -4.365.
ΔE = 2×(-4.423) + 1×(-4.365) − 1×(-11.515) − 1×(0.000) ≈ -1.70 ± 0.2 eV

BCl3 + FeCl2: no products of lower energy found

GeO2 + PtO2: no products of lower energy found

RuS2 + WS2: no products of lower energy found

BeCl2 + CdCl2: no products of lower energy found